## Crystal structure (computed, from a machine-learned potential, ±0.05 eV/atom)

### KHg2Bi
Space group I4/mmm (No. 139), 8 atoms in the conventional cell
Cell: a = 5.439 Å, c = 7.640 Å
K ×2 at 0.5000 0.5000 0.5000; neighbours 8 Hg at 3.32 Å, 6 Bi at 3.82–3.85 Å
Hg ×4 at 0.0000 0.5000 0.7500; neighbours 4 K at 3.32 Å, 4 Bi at 3.32 Å
Bi ×2 at 0.5000 0.5000 0.0000; neighbours 8 Hg at 3.32 Å, 6 K at 3.82–3.85 Å
Volume 113.0 Å³ per formula unit, formation energy -0.222 eV/atom
Same arrangement of atoms: CaCd2In, NaTl2Sn